Relaxed crystal structures (calculated, ±0.03 eV per atom)

BaMg14TiO16
Space group Pm (No. 6), 32 atoms in the conventional cell
Cell: a = 8.788 Å, b = 4.231 Å, c = 8.884 Å, β = 90.10 °
Ba ×1 at 0.9796 0.5000 0.4815
Mg ×1 at 0.4993 0.5000 0.9992
Mg ×1 at 0.4898 0.5000 0.5015
Mg ×1 at 0.0077 0.0000 0.2183
Mg ×1 at 0.0112 0.0000 0.7589
Mg ×1 at 0.4932 0.0000 0.2485
Mg ×1 at 0.4968 0.0000 0.7602
Mg ×1 at 0.7465 0.0000 0.9908
Mg ×1 at 0.7137 0.0000 0.5082
Mg ×1 at 0.2614 0.0000 0.9981
Mg ×1 at 0.2633 0.0000 0.5095
Mg ×1 at 0.7368 0.5000 0.2349
Mg ×1 at 0.7386 0.5000 0.7544
Mg ×1 at 0.2574 0.5000 0.2411
Mg ×1 at 0.2561 0.5000 0.7545
Ti ×1 at 0.0027 0.5000 0.9894
O ×1 at 0.7390 0.5000 0.9997
O ×1 at 0.7073 0.5000 0.5119
O ×1 at 0.2638 0.5000 0.0005
O ×1 at 0.2721 0.5000 0.5005
O ×1 at 0.7627 0.0000 0.2622
O ×1 at 0.7420 0.0000 0.7494
O ×1 at 0.2489 0.0000 0.2413
O ×1 at 0.2625 0.0000 0.7654
O ×1 at 0.9965 0.0000 0.9922
O ×1 at 0.0463 0.0000 0.5440
O ×1 at 0.5060 0.0000 0.0061
O ×1 at 0.4913 0.0000 0.4960
O ×1 at 0.0103 0.5000 0.2151
O ×1 at 0.9982 0.5000 0.7633
O ×1 at 0.5011 0.5000 0.2439
O ×1 at 0.4980 0.5000 0.7598
Volume 330.3 Å³ per formula unit, formation energy -91.63 eV per formula unit

Ba4MgTi3O10
Space group Pmm2 (No. 25), 18 atoms in the conventional cell
Cell: a = 3.965 Å, b = 3.992 Å, c = 16.073 Å
Ba ×1 at 0.5000 0.5000 0.8248
Ba ×1 at 0.5000 0.5000 0.5908
Ba ×1 at 0.0000 0.0000 0.1789
Ba ×1 at 0.0000 0.0000 0.4151
Mg ×1 at 0.0000 0.0000 0.9582
Ti ×1 at 0.5000 0.5000 0.0395
Ti ×1 at 0.5000 0.5000 0.3010
Ti ×1 at 0.0000 0.0000 0.7068
O ×1 at 0.0000 0.0000 0.5858
O ×1 at 0.5000 0.5000 0.1523
O ×1 at 0.5000 0.0000 0.9992
O ×1 at 0.0000 0.5000 0.9972
O ×1 at 0.5000 0.0000 0.2927
O ×1 at 0.0000 0.5000 0.2889
O ×1 at 0.0000 0.5000 0.7098
O ×1 at 0.5000 0.0000 0.7100
O ×1 at 0.5000 0.5000 0.4216
O ×1 at 0.0000 0.0000 0.8363
Volume 254.4 Å³ per formula unit, formation energy -57.52 eV per formula unit

Tl2Ba2MgTi3O10
Space group P1 (No. 1), 18 atoms in the conventional cell
Cell: a = 3.880 Å, b = 4.063 Å, c = 16.777 Å, α = 95.87 °, β = 92.21 °, γ = 90.05 °
Ba ×1 at 0.8678 0.2997 0.2367
Ba ×1 at 0.2431 0.5136 0.7448
Mg ×1 at 0.3830 0.8070 0.3609
Ti ×1 at 0.7617 0.0326 0.8605
Ti ×1 at 0.3765 0.7581 0.1239
Ti ×1 at 0.2584 0.2312 0.9935
Tl ×1 at 0.1820 0.3405 0.4787
Tl ×1 at 0.7219 0.9822 0.5941
O ×1 at 0.2656 0.1118 0.8769
O ×1 at 0.7437 0.0399 0.7467
O ×1 at 0.7614 0.6021 0.8551
O ×1 at 0.2226 0.6542 0.5956
O ×1 at 0.2932 0.6854 0.0102
O ×1 at 0.3295 0.2441 0.1139
O ×1 at 0.3548 0.8121 0.2440
O ×1 at 0.8300 0.7502 0.1324
O ×1 at 0.8796 0.7050 0.3788
O ×1 at 0.7896 0.1738 0.9796
Volume 262.9 Å³ per formula unit, formation energy -47.79 eV per formula unit

Ba2MgZrTiO6
Space group R3m (No. 160), 33 atoms in the conventional cell
Cell: a = 6.005 Å, c = 17.142 Å
Ba ×3 at 0.0000 0.0000 0.6967
Ba ×3 at 0.3333 0.6667 0.9422
Mg ×3 at 0.0000 0.0000 0.9174
Zr ×3 at 0.6667 0.3333 0.8267
Ti ×3 at 0.3333 0.6667 0.7453
O ×9 at 0.8215 0.6431 0.8979
O ×9 at 0.5096 0.0193 0.7398
Volume 178.4 Å³ per formula unit, formation energy -33.43 eV per formula unit
Same arrangement of atoms: Ba2MgInNbO6

Tl8Ba4MgO16
Space group P1 (No. 1), 29 atoms in the conventional cell
Cell: a = 3.451 Å, b = 11.243 Å, c = 12.285 Å, α = 86.34 °, β = 84.99 °, γ = 86.09 °
Ba ×1 at 0.5332 0.2276 0.3195
Ba ×1 at 0.2749 0.2550 0.8567
Ba ×1 at 0.7358 0.7496 0.1363
Ba ×1 at 0.2800 0.7646 0.6564
Mg ×1 at 0.9304 0.2999 0.5455
Tl ×1 at 0.7018 0.0453 0.5939
Tl ×1 at 0.7281 0.0634 0.0946
Tl ×1 at 0.3478 0.4743 0.6435
Tl ×1 at 0.2879 0.4123 0.0978
Tl ×1 at 0.7440 0.5861 0.9027
Tl ×1 at 0.7893 0.5786 0.3854
Tl ×1 at 0.2446 0.9322 0.8849
Tl ×1 at 0.1508 0.9037 0.3628
O ×1 at 0.2173 0.0163 0.7004
O ×1 at 0.7698 0.0719 0.9092
O ×1 at 0.0198 0.1465 0.4763
O ×1 at 0.2199 0.1831 0.1314
O ×1 at 0.8337 0.3363 0.6997
O ×1 at 0.7323 0.3864 0.9689
O ×1 at 0.4279 0.3622 0.4972
O ×1 at 0.8014 0.4148 0.2106
O ×1 at 0.2606 0.5673 0.7987
O ×1 at 0.8362 0.5961 0.5984
O ×1 at 0.2780 0.6124 0.0289
O ×1 at 0.2155 0.7338 0.2969
O ×1 at 0.7393 0.8109 0.8403
O ×1 at 0.7956 0.8761 0.5146
O ×1 at 0.2111 0.9241 0.0694
O ×1 at 0.6428 0.9941 0.2842
Volume 472.9 Å³ per formula unit, formation energy -44.55 eV per formula unit

Tl8Ba4MgO16
Space group Pm (No. 6), 29 atoms in the conventional cell
Cell: a = 10.482 Å, b = 3.444 Å, c = 12.617 Å, β = 94.56 °
Ba ×1 at 0.7400 0.5000 0.3193
Ba ×1 at 0.7315 0.0000 0.8713
Ba ×1 at 0.2726 0.5000 0.1388
Ba ×1 at 0.2306 0.0000 0.6524
Mg ×1 at 0.9692 0.5000 0.4735
Tl ×1 at 0.8839 0.5000 0.6583
Tl ×1 at 0.9335 0.5000 0.1080
Tl ×1 at 0.5563 0.0000 0.6247
Tl ×1 at 0.5735 0.0000 0.0991
Tl ×1 at 0.4057 0.5000 0.8873
Tl ×1 at 0.4365 0.5000 0.4015
Tl ×1 at 0.0721 0.0000 0.9025
Tl ×1 at 0.1224 0.0000 0.3561
O ×1 at 0.9473 0.0000 0.7617
O ×1 at 0.9112 0.5000 0.9415
O ×1 at 0.9151 0.0000 0.4141
O ×1 at 0.7953 0.0000 0.1580
O ×1 at 0.6741 0.5000 0.6979
O ×1 at 0.6041 0.5000 0.9835
O ×1 at 0.5789 0.0000 0.4393
O ×1 at 0.5273 0.5000 0.2077
O ×1 at 0.4487 0.0000 0.7802
O ×1 at 0.4167 0.5000 0.5758
O ×1 at 0.3753 0.0000 0.0077
O ×1 at 0.3234 0.0000 0.3216
O ×1 at 0.1932 0.5000 0.8304
O ×1 at 0.1516 0.5000 0.4859
O ×1 at 0.0918 0.0000 0.0714
O ×1 at 0.0555 0.5000 0.2576
Volume 454.0 Å³ per formula unit, formation energy -44.04 eV per formula unit